Crystal structures (computed, machine-learned potential, ±1.5 kcal/mol per atom)

### Ba3CrN3
Space group P6_3/m (No. 176), 14 atoms in the conventional cell
Cell: a = 8.227 Å, c = 5.452 Å
Ba ×6 at 0.6397 0.7233 0.7500; neighbours 5 N at 2.80–3.19 Å
Cr ×2 at 0.6667 0.3333 0.7500; neighbours 3 N at 1.73 Å
N ×6 at 0.5497 0.6796 0.2500; neighbours 1 Cr at 1.73 Å, 5 Ba at 2.80–3.19 Å
Volume 159.8 Å³ per formula unit, formation energy -132 kcal/mol

### InV6S8
Space group P-3 (No. 147), 15 atoms in the conventional cell
Cell: a = 9.140 Å, c = 3.240 Å
V ×6 at 0.6282 0.1164 0.2516; neighbours 6 S at 2.33–2.53 Å, 2 V at 2.76 Å
In ×1 at 0.0000 0.0000 0.5000; neighbours 6 S at 3.06 Å
S ×6 at 0.9468 0.2927 0.2486; neighbours 4 V at 2.33–2.53 Å, 1 In at 3.06 Å
S ×2 at 0.3333 0.6667 0.2498; neighbours 6 V at 2.44 Å
Volume 234.4 Å³ per formula unit, formation energy -382 kcal/mol

### ThGe2
Space group Cmcm (No. 63), 12 atoms in the conventional cell
Cell: a = 4.133 Å, b = 16.778 Å, c = 3.959 Å
Th ×4 at 0.0000 0.3923 0.2500; neighbours 10 Ge at 3.03–3.34 Å, 6 Th at 3.96–4.13 Å
Ge ×4 at 0.0000 0.0487 0.2500; neighbours 2 Ge at 2.57 Å, 6 Th at 3.03–3.34 Å
Ge ×4 at 0.0000 0.2488 0.7500; neighbours 4 Ge at 2.86 Å, 4 Th at 3.12–3.14 Å
Volume 68.6 Å³ per formula unit, formation energy -49 kcal/mol

### SmMnSi
Space group P4/nmm (No. 129), 6 atoms in the conventional cell, origin choice 2
Cell: a = 4.018 Å, c = 7.195 Å
Sm ×2 at 0.7500 0.7500 0.3384; neighbours 5 Si at 2.99–3.25 Å, 4 Mn at 3.16 Å, 8 Sm at 3.67–4.02 Å
Mn ×2 at 0.7500 0.2500 0.0000; neighbours 4 Si at 2.51 Å, 4 Mn at 2.84 Å, 4 Sm at 3.16 Å
Si ×2 at 0.7500 0.7500 0.7898; neighbours 4 Mn at 2.51 Å, 5 Sm at 2.99–3.25 Å
Volume 58.1 Å³ per formula unit, formation energy -41 kcal/mol